Relaxed crystal structures (computed, machine-learned potential, ±0.05 eV/atom)

Mg3CdO4
Space group Pm-3m (No. 221), 8 atoms in the conventional cell
Cell: a = 4.367 Å
Mg ×3 at 0.5000 0.0000 0.0000
Cd ×1 at 0.5000 0.5000 0.5000
O ×3 at 0.0000 0.5000 0.5000
O ×1 at 0.0000 0.0000 0.0000
Volume 83.3 Å³ per formula unit, formation energy -2.540 eV/atom

HoH2
Space group Fm-3m (No. 225), 12 atoms in the conventional cell
Cell: a = 5.100 Å
Ho ×4 at 0.0000 0.0000 0.0000
H ×8 at 0.2500 0.7500 0.7500
Volume 33.2 Å³ per formula unit, formation energy -0.764 eV/atom